Crystal structure (computed, from a machine-learned potential, ±0.03 eV/atom)

Cd7Te7Cl8O17
Space group Pca2_1 (No. 29), 156 atoms in the conventional cell
Cell: a = 14.359 Å, b = 6.684 Å, c = 27.809 Å
Cd ×4; neighbours 4 O at 2.23–2.49 Å, 3 Cl at 2.50–2.80 Å
Cd ×4; neighbours 4 O at 2.23–2.57 Å, 3 Cl at 2.56–2.83 Å
Cd ×4; neighbours 3 O at 2.24–2.38 Å, 3 Cl at 2.61–2.69 Å
Cd ×4; neighbours 3 O at 2.28–2.35 Å, 3 Cl at 2.54–2.71 Å
Cd ×4; neighbours 4 O at 2.24–2.52 Å, 3 Cl at 2.54–2.83 Å
Cd ×4; neighbours 3 O at 2.20–2.35 Å, 3 Cl at 2.58–2.71 Å
Cd ×4; neighbours 3 O at 2.24–2.53 Å, 3 Cl at 2.59–2.72 Å
Te ×4; neighbours 4 O at 1.87–2.33 Å
Te ×4; neighbours 4 O at 1.86–2.22 Å
Te ×4; neighbours 3 O at 1.90–1.92 Å
Te ×4; neighbours 4 O at 1.86–2.13 Å
Te ×4; neighbours 4 O at 1.85–2.18 Å
Te ×4; neighbours 4 O at 1.87–2.33 Å
Te ×4; neighbours 4 O at 1.87–2.20 Å
Cl ×4; neighbours 3 Cd at 2.65–2.80 Å
Cl ×4; neighbours 2 Cd at 2.54 Å
Cl ×4; neighbours 2 Cd at 2.50–2.56 Å
Cl ×4; neighbours 3 Cd at 2.62–2.83 Å
Cl ×4; neighbours 2 Cd at 2.65 Å
Cl ×4; neighbours 3 Cd at 2.71 Å
Cl ×4; neighbours 3 Cd at 2.58–2.61 Å
Cl ×4; neighbours 3 Cd at 2.59–2.83 Å
O ×4; neighbours 1 Te at 1.87 Å, 2 Cd at 2.23–2.35 Å
O ×4; neighbours 2 Te at 1.95–2.00 Å
O ×4; neighbours 2 Te at 1.86–2.33 Å, 1 Cd at 2.33 Å
O ×4; neighbours 2 Te at 1.90–2.10 Å
O ×4; neighbours 1 Te at 1.88 Å, 3 Cd at 2.24–2.46 Å
O ×4; neighbours 1 Te at 1.87 Å, 2 Cd at 2.23–2.44 Å
O ×4; neighbours 1 Te at 1.86 Å, 2 Cd at 2.28–2.52 Å
O ×4; neighbours 2 Te at 1.90–2.33 Å, 1 Cd at 2.24 Å
O ×4; neighbours 1 Te at 1.85 Å, 2 Cd at 2.31–2.57 Å
O ×4; neighbours 2 Te at 1.92–2.05 Å
O ×4; neighbours 1 Te at 1.87 Å, 3 Cd at 2.28–2.53 Å
O ×4; neighbours 2 Te at 1.90–2.22 Å, 1 Cd at 2.33 Å
O ×4; neighbours 1 Te at 1.87 Å, 3 Cd at 2.24–2.49 Å
O ×4; neighbours 1 Te at 1.87 Å, 2 Cd at 2.20–2.38 Å
O ×4; neighbours 2 Te at 1.92–2.09 Å, 1 Cd at 2.44 Å
O ×4; neighbours 2 Te at 1.88–2.20 Å, 1 Cd at 2.31 Å
O ×4; neighbours 3 Te at 2.04–2.18 Å
Volume 667.3 Å³ per formula unit, formation energy -1.304 eV/atom


Crystal structure (±0.7 kcal/mol per atom)

SrMg30TiO32
Space group Pmmm (No. 47), 64 atoms in the conventional cell
Cell: a = 8.460 Å, b = 8.478 Å, c = 8.498 Å
Sr ×1; neighbours 6 O at 2.25–2.29 Å
Mg ×1; neighbours 6 O at 2.06–2.13 Å
Mg ×1; neighbours 6 O at 1.94–2.15 Å
Mg ×1; neighbours 6 O at 2.03–2.13 Å
Mg ×1; neighbours 6 O at 1.94–2.15 Å
Mg ×1; neighbours 6 O at 2.10–2.12 Å
Mg ×1; neighbours 6 O at 2.08–2.13 Å
Mg ×4; neighbours 6 O at 2.05–2.18 Å
Mg ×4; neighbours 6 O at 2.11–2.13 Å
Mg ×4; neighbours 6 O at 2.06–2.18 Å
Mg ×4; neighbours 6 O at 2.11–2.13 Å
Mg ×4; neighbours 6 O at 2.10–2.13 Å
Mg ×4; neighbours 6 O at 2.07–2.17 Å
Ti ×1; neighbours 6 O at 2.00–2.21 Å
O ×2; neighbours 5 Mg at 2.03–2.12 Å, 1 Ti at 2.21 Å
O ×2; neighbours 5 Mg at 1.94–2.17 Å, 1 Sr at 2.29 Å
O ×2; neighbours 6 Mg at 2.11–2.13 Å
O ×2; neighbours 6 Mg at 2.07–2.15 Å
O ×8; neighbours 6 Mg at 2.12 Å
O ×2; neighbours 1 Ti at 2.00 Å, 4 Mg at 2.18 Å, 1 Sr at 2.25 Å
O ×2; neighbours 6 Mg at 2.05–2.15 Å
O ×2; neighbours 6 Mg at 2.06–2.15 Å
O ×2; neighbours 6 Mg at 2.11–2.13 Å
O ×2; neighbours 5 Mg at 2.06–2.13 Å, 1 Ti at 2.17 Å
O ×2; neighbours 5 Mg at 1.94–2.17 Å, 1 Sr at 2.29 Å
O ×2; neighbours 6 Mg at 2.10–2.13 Å
O ×2; neighbours 6 Mg at 2.07–2.15 Å
Volume 609.5 Å³ per formula unit, formation energy -4499 kcal/mol